Relaxed crystal structures (computed, from a machine-learned potential, ±0.7 kcal/mol per atom)

### LiSn6P7O24
Space group P2_1/m (No. 11), 76 atoms in the conventional cell
Cell: a = 7.141 Å, b = 25.160 Å, c = 7.283 Å, β = 112.90 °
Li ×2 at 0.5311 0.2500 0.1305; neighbours 3 O at 1.87–1.90 Å
Sn ×4 at 0.4578 0.5532 0.1467; neighbours 4 O at 2.14–2.67 Å
Sn ×4 at 0.6841 0.1740 0.6058; neighbours 4 O at 2.07–2.59 Å
Sn ×4 at 0.7596 0.9030 0.7572; neighbours 3 O at 2.10–2.17 Å
P ×4 at 0.9041 0.5971 0.2759; neighbours 4 O at 1.51–1.60 Å
P ×4 at 0.2446 0.9730 0.4426; neighbours 4 O at 1.50–1.59 Å
P ×4 at 0.1746 0.6631 0.8887; neighbours 4 O at 1.48–1.63 Å
P ×2 at 0.0389 0.2500 0.9905; neighbours 4 O at 1.47–1.58 Å
O ×4 at 0.3048 0.8488 0.1084; neighbours 1 P at 1.53 Å, 2 Sn at 2.13–2.67 Å
O ×4 at 0.3608 0.5105 0.6544; neighbours 1 P at 1.50 Å, 1 Sn at 2.21 Å
O ×4 at 0.7134 0.8990 0.3203; neighbours 1 P at 1.52 Å, 1 Sn at 2.14 Å
O ×4 at 0.8086 0.9835 0.7128; neighbours 1 P at 1.51 Å, 1 Sn at 2.10 Å
O ×4 at 0.0193 0.6491 0.3201; neighbours 1 P at 1.51 Å, 1 Sn at 2.07 Å
O ×4 at 0.9608 0.4465 0.5679; neighbours 2 P at 1.59–1.60 Å
O ×4 at 0.0610 0.6134 0.7867; neighbours 1 P at 1.52 Å, 1 Sn at 2.12 Å
O ×4 at 0.2914 0.6906 0.7870; neighbours 1 P at 1.48 Å, 1 Li at 1.90 Å
O ×4 at 0.1376 0.4245 0.9304; neighbours 1 P at 1.51 Å, 1 Sn at 2.17 Å
O ×2 at 0.2484 0.2500 0.0018; neighbours 1 P at 1.47 Å, 1 Li at 1.87 Å
O ×4 at 0.6441 0.0720 0.6195; neighbours 1 P at 1.55 Å, 2 Sn at 2.15–2.59 Å
O ×4 at 0.0110 0.2005 0.1111; neighbours 2 P at 1.58–1.63 Å
O ×2 at 0.8598 0.2500 0.7887; neighbours 1 P at 1.53 Å, 2 Sn at 2.39 Å
Volume 602.7 Å³ per formula unit, formation energy -1925 kcal/mol

---

### Li3Sn2P3O12
Space group R-3 (No. 148), 120 atoms in the conventional cell
Cell: a = 8.311 Å, c = 28.764 Å
Li ×18 at 0.0416 0.3763 0.7386; neighbours 4 O at 1.84–2.19 Å
Sn ×6 at 0.6667 0.3333 0.6689; neighbours 6 O at 2.02–2.04 Å
Sn ×6 at 0.3333 0.6667 0.8454; neighbours 3 O at 2.14 Å
P ×18 at 0.0228 0.3987 0.9290; neighbours 4 O at 1.49–1.57 Å
O ×18 at 0.9376 0.2025 0.9131; neighbours 1 P at 1.49 Å, 1 Li at 1.84 Å
O ×18 at 0.5644 0.7529 0.9620; neighbours 1 P at 1.57 Å, 1 Sn at 2.04 Å, 1 Li at 2.04 Å
O ×18 at 0.2383 0.1224 0.7768; neighbours 1 P at 1.54 Å, 1 Sn at 2.14 Å, 1 Li at 2.19 Å
O ×18 at 0.7776 0.5597 0.7104; neighbours 1 P at 1.55 Å, 1 Sn at 2.02 Å, 1 Li at 2.05 Å
Volume 286.8 Å³ per formula unit, formation energy -1097 kcal/mol

---

### LiSnP3O9
Space group P-1 (No. 2), 28 atoms in the conventional cell
Cell: a = 6.866 Å, b = 7.143 Å, c = 7.361 Å, α = 85.59 °, β = 75.73 °, γ = 83.07 °
Li ×2 at 0.4090 0.8384 0.8304; neighbours 4 O at 1.90–2.10 Å
Sn ×2 at 0.9221 0.7679 0.8468; neighbours 4 O at 2.18–2.60 Å
P ×2 at 0.7594 0.8416 0.4582; neighbours 4 O at 1.46–1.61 Å
P ×2 at 0.1641 0.7204 0.2325; neighbours 4 O at 1.49–1.60 Å
P ×2 at 0.5836 0.6190 0.2310; neighbours 4 O at 1.46–1.60 Å
O ×2 at 0.2897 0.9873 0.6516; neighbours 1 P at 1.46 Å, 1 Li at 1.91 Å
O ×2 at 0.7003 0.8378 0.6693; neighbours 1 P at 1.50 Å, 1 Li at 2.06 Å, 1 Sn at 2.23 Å
O ×2 at 0.1968 0.8785 0.0877; neighbours 1 P at 1.49 Å, 1 Li at 2.10 Å, 1 Sn at 2.60 Å
O ×2 at 0.6445 0.7565 0.0664; neighbours 1 P at 1.51 Å, 1 Sn at 2.18 Å
O ×2 at 0.0001 0.7887 0.4165; neighbours 2 P at 1.60 Å
O ×2 at 0.6816 0.6611 0.3968; neighbours 2 P at 1.59 Å
O ×2 at 0.3508 0.6783 0.3251; neighbours 2 P at 1.58 Å
O ×2 at 0.3779 0.5836 0.7988; neighbours 1 P at 1.46 Å, 1 Li at 1.90 Å
O ×2 at 0.8970 0.4554 0.8236; neighbours 1 P at 1.49 Å, 1 Sn at 2.28 Å
Volume 173.4 Å³ per formula unit, formation energy -761 kcal/mol

* * *

Relaxed crystal structures (±0.03 eV per atom)

Li2SnP2O7
Space group P-1 (No. 2), 24 atoms in the conventional cell
Cell: a = 5.157 Å, b = 6.895 Å, c = 9.220 Å, α = 107.85 °, β = 92.86 °, γ = 111.52 °
Li ×2 at 0.9091 0.6652 0.9863
Li ×2 at 0.3549 0.6220 0.8048
Sn ×2 at 0.1932 0.1360 0.3543
P ×2 at 0.5186 0.8538 0.1453
P ×2 at 0.7413 0.3862 0.6547
O ×2 at 0.0150 0.3742 0.7000
O ×2 at 0.7083 0.3451 0.9804
O ×2 at 0.4514 0.0603 0.1826
O ×2 at 0.6488 0.3398 0.4856
O ×2 at 0.7300 0.6084 0.7575
O ×2 at 0.5078 0.8018 0.3045
O ×2 at 0.8155 0.8977 0.1164
Volume 142.7 Å³ per formula unit, formation energy -29.04 eV per formula unit

---

LiSnPO4
Space group P1 (No. 1), 7 atoms in the conventional cell
Cell: a = 4.789 Å, b = 5.071 Å, c = 5.164 Å, α = 66.88 °, β = 66.35 °, γ = 63.65 °
Li ×1 at 0.5043 0.4862 0.4816
Sn ×1 at 0.0592 0.0319 0.9688
P ×1 at 0.7412 0.7431 0.7569
O ×1 at 0.0645 0.7633 0.7337
O ×1 at 0.8292 0.5026 0.6043
O ×1 at 0.5406 0.6628 0.0770
O ×1 at 0.5109 0.0601 0.6277
Volume 99.3 Å³ per formula unit, formation energy -15.88 eV per formula unit

---

LiSnP4O12
Space group P2_1/c (No. 14), 72 atoms in the conventional cell
Cell: a = 7.302 Å, b = 12.905 Å, c = 11.550 Å, β = 124.74 °
Li ×4 at 0.2901 0.1998 0.9063
Sn ×4 at 0.0400 0.7822 0.9894
P ×4 at 0.1949 0.6334 0.8045
P ×4 at 0.0831 0.4150 0.7884
P ×4 at 0.3691 0.8939 0.7764
P ×4 at 0.4949 0.1090 0.7720
O ×4 at 0.1710 0.3351 0.8985
O ×4 at 0.6948 0.1153 0.9225
O ×4 at 0.5532 0.8628 0.9181
O ×4 at 0.1956 0.7151 0.8956
O ×4 at 0.1978 0.5230 0.8643
O ×4 at 0.7214 0.3178 0.8416
O ×4 at 0.9891 0.1376 0.8495
O ×4 at 0.4298 0.6406 0.8281
O ×4 at 0.7039 0.6674 0.7611
O ×4 at 0.5644 0.4922 0.7751
O ×4 at 0.1705 0.9411 0.7798
O ×4 at 0.8901 0.8994 0.8302
Volume 223.6 Å³ per formula unit, formation energy -41.30 eV per formula unit

---

LiTiSnP3O12
Space group R3c (No. 161), 108 atoms in the conventional cell
Cell: a = 8.568 Å, c = 20.940 Å
Li ×6 at 0.0000 0.0000 0.4949
Ti ×6 at 0.0000 0.0000 0.3577
Sn ×6 at 0.0000 0.0000 0.6415
P ×18 at 0.3762 0.3389 0.5841
O ×18 at 0.8154 0.0050 0.3099
O ×18 at 0.1994 0.0039 0.6902
O ×18 at 0.8154 0.8409 0.4211
O ×18 at 0.1886 0.1716 0.5799
Volume 221.9 Å³ per formula unit, formation energy -46.85 eV per formula unit